Crystal structures (calculated, from a machine-learned potential, ±5 kJ/mol per atom)

ZnCu2SnS4
Space group Pmn2_1 (No. 31), 16 atoms in the conventional cell
Cell: a = 7.602 Å, b = 6.618 Å, c = 6.295 Å
Zn ×2 at 0.0000 0.8361 0.5024
Cu ×4 at 0.7501 0.3296 0.4957
Sn ×2 at 0.0000 0.1653 0.0017
S ×4 at 0.7453 0.3430 0.1305
S ×2 at 0.0000 0.1710 0.6192
S ×2 at 0.0000 0.8239 0.1295
Volume 158.3 Å³ per formula unit, formation energy -481 kJ/mol

---

WN2
Space group Pbca (No. 61), 24 atoms in the conventional cell
Cell: a = 5.397 Å, b = 9.348 Å, c = 5.651 Å
W ×8 at 0.1750 0.3727 0.3560
N ×8 at 0.8036 0.4927 0.3627
N ×8 at 0.4598 0.2662 0.3954
Volume 35.6 Å³ per formula unit, formation energy -15 kJ/mol

---

AlH3O3
Space group P2_1 (No. 4), 56 atoms in the conventional cell
Cell: a = 4.948 Å, b = 8.768 Å, c = 9.604 Å, β = 91.67 °
Al ×2 at 0.7350 0.3271 0.5008
Al ×2 at 0.2849 0.8485 0.9999
Al ×2 at 0.7673 0.6533 0.4984
Al ×2 at 0.2206 0.1791 0.9972
H ×2 at 0.0463 0.2971 0.7039
H ×2 at 0.8904 0.9207 0.1225
H ×2 at 0.3238 0.5961 0.3710
H ×2 at 0.5242 0.2079 0.7930
H ×2 at 0.7269 0.8907 0.5972
H ×2 at 0.4177 0.3206 0.2048
H ×2 at 0.7977 0.0793 0.3875
H ×2 at 0.0776 0.6941 0.7980
H ×2 at 0.1369 0.9901 0.7066
H ×2 at 0.0903 0.4864 0.1114
H ×2 at 0.3686 0.9991 0.2973
H ×2 at 0.4198 0.5554 0.8954
O ×2 at 0.0581 0.3026 0.6034
O ×2 at 0.9801 0.8243 0.1120
O ×2 at 0.4435 0.6807 0.3879
O ×2 at 0.5250 0.2074 0.8940
O ×2 at 0.5972 0.8091 0.6059
O ×2 at 0.4028 0.3356 0.1044
O ×2 at 0.9037 0.1721 0.3910
O ×2 at 0.0987 0.6851 0.8990
O ×2 at 0.1099 0.9851 0.6056
O ×2 at 0.8969 0.5054 0.1078
O ×2 at 0.3815 0.9960 0.3985
O ×2 at 0.6071 0.5233 0.8940
Volume 52.1 Å³ per formula unit, formation energy -1339 kJ/mol

---

Li6Cu5F14
Space group Cc (No. 9), 100 atoms in the conventional cell
Cell: a = 11.115 Å, b = 10.619 Å, c = 9.776 Å, β = 94.18 °
Li ×4 at 0.0176 0.0216 0.9588
Li ×4 at 0.7989 0.3995 0.5091
Li ×4 at 0.8475 0.3521 0.0079
Li ×4 at 0.0063 0.3173 0.4460
Li ×4 at 0.1353 0.3635 0.9916
Li ×4 at 0.2590 0.4162 0.4772
Cu ×4 at 0.8132 0.1912 0.7084
Cu ×4 at 0.6321 0.3895 0.7447
Cu ×4 at 0.7122 0.6726 0.7247
Cu ×4 at 0.0144 0.4814 0.7321
Cu ×4 at 0.3542 0.3906 0.7742
F ×4 at 0.1932 0.7847 0.5936
F ×4 at 0.6393 0.4374 0.3472
F ×4 at 0.9974 0.0640 0.1356
F ×4 at 0.7775 0.3272 0.8342
F ×4 at 0.0219 0.1466 0.3982
F ×4 at 0.7385 0.4625 0.1015
F ×4 at 0.8703 0.3707 0.3511
F ×4 at 0.9386 0.3309 0.6249
F ×4 at 0.9936 0.4075 0.0459
F ×4 at 0.1206 0.4168 0.3660
F ×4 at 0.1854 0.3216 0.8238
F ×4 at 0.2740 0.2802 0.5907
F ×4 at 0.2773 0.4405 0.0827
F ×4 at 0.3819 0.4087 0.3538
Volume 287.7 Å³ per formula unit, formation energy -5573 kJ/mol

---

Tm5Ir3
Space group P6_3/mcm (No. 193), 16 atoms in the conventional cell
Cell: a = 8.173 Å, c = 6.031 Å
Tm ×4 at 0.3333 0.6667 0.5000
Tm ×6 at 0.2583 0.0000 0.7500
Ir ×6 at 0.6090 0.0000 0.7500
Volume 174.4 Å³ per formula unit, formation energy -597 kJ/mol

---

Li4Co3FeP4O16
Space group Pm (No. 6), 28 atoms in the conventional cell
Cell: a = 4.667 Å, b = 5.909 Å, c = 10.157 Å, β = 90.04 °
Li ×2 at 1.0000 0.7495 0.9988
Li ×2 at 0.5001 0.2500 0.5014
Fe ×1 at 0.0260 0.5000 0.2792
Co ×1 at 0.9797 0.0000 0.7222
Co ×1 at 0.5199 0.0000 0.2206
Co ×1 at 0.4797 0.5000 0.7792
P ×1 at 0.9168 0.5000 0.5953
P ×1 at 0.5838 0.5000 0.0924
P ×1 at 0.4170 0.0000 0.9061
P ×1 at 0.0818 0.0000 0.4067
O ×1 at 0.7927 0.5000 0.4553
O ×2 at 0.7797 0.7061 0.6667
O ×1 at 0.7569 0.0000 0.4026
O ×1 at 0.7420 0.0000 0.9027
O ×2 at 0.7191 0.7066 0.1639
O ×1 at 0.7087 0.5000 0.9524
O ×1 at 0.2933 0.0000 0.0462
O ×2 at 0.2796 0.2057 0.8344
O ×1 at 0.2586 0.5000 0.0943
O ×1 at 0.2419 0.5000 0.5983
O ×2 at 0.2196 0.2049 0.3347
O ×1 at 0.2051 0.0000 0.5468
Volume 280.1 Å³ per formula unit, formation energy -6308 kJ/mol